# Crystal structures (computed, machine-learned potential, ±0.05 eV/atom)

### TbMnGe
Space group Pnma (No. 62), 12 atoms in the conventional cell
Cell: a = 7.080 Å, b = 4.117 Å, c = 8.166 Å
Tb ×4; neighbours 5 Ge at 2.97–3.00 Å, 6 Mn at 3.20–3.36 Å, 6 Tb at 3.57–4.12 Å
Mn ×4; neighbours 4 Ge at 2.62–2.77 Å, 2 Mn at 2.98 Å, 6 Tb at 3.20–3.36 Å
Ge ×4; neighbours 4 Mn at 2.62–2.77 Å, 5 Tb at 2.97–3.00 Å
Volume 59.5 Å³ per formula unit, formation energy -0.677 eV/atom

---

### MgBiSnO5
Space group Pc (No. 7), 64 atoms in the conventional cell
Cell: a = 5.226 Å, b = 14.873 Å, c = 10.229 Å, β = 93.69 °
Mg ×2; neighbours 5 O at 1.99–2.09 Å
Mg ×2; neighbours 6 O at 2.04–2.31 Å
Mg ×2; neighbours 6 O at 2.03–2.30 Å
Mg ×2; neighbours 5 O at 1.99–2.08 Å
Sn ×2; neighbours 7 O at 2.02–2.74 Å
Sn ×2; neighbours 7 O at 2.01–2.79 Å
Sn ×2; neighbours 7 O at 2.03–2.77 Å
Sn ×2; neighbours 7 O at 2.01–2.78 Å
Bi ×2; neighbours 6 O at 2.05–2.21 Å
Bi ×2; neighbours 6 O at 2.05–2.22 Å
Bi ×2; neighbours 5 O at 2.19–2.43 Å
Bi ×2; neighbours 5 O at 2.19–2.44 Å
O ×2; neighbours 2 Bi at 2.13–2.29 Å, 2 Sn at 2.15–2.78 Å
O ×2; neighbours 2 Mg at 2.01–2.06 Å, 2 Sn at 2.03–2.17 Å
O ×2; neighbours 2 Sn at 2.03–2.15 Å, 2 Mg at 2.04–2.31 Å
O ×2; neighbours 1 Mg at 1.99 Å, 2 Bi at 2.05–2.22 Å
O ×2; neighbours 1 Mg at 2.03 Å, 2 Bi at 2.05–2.19 Å
O ×2; neighbours 2 Sn at 2.12–2.77 Å, 2 Bi at 2.21 Å
O ×2; neighbours 2 Bi at 2.13–2.29 Å, 2 Sn at 2.15–2.79 Å
O ×2; neighbours 2 Sn at 2.01–2.05 Å, 2 Mg at 2.04–2.06 Å
O ×2; neighbours 2 Sn at 2.02–2.15 Å, 2 Mg at 2.04–2.30 Å
O ×2; neighbours 1 Mg at 1.99 Å, 2 Bi at 2.05–2.22 Å
O ×2; neighbours 1 Sn at 2.10 Å, 2 Bi at 2.11–2.43 Å
O ×2; neighbours 1 Mg at 2.04 Å, 2 Bi at 2.05–2.19 Å
O ×2; neighbours 2 Sn at 2.05–2.07 Å, 2 Mg at 2.09 Å
O ×2; neighbours 2 Sn at 2.01–2.05 Å, 2 Mg at 2.05–2.07 Å
O ×2; neighbours 1 Sn at 2.09 Å, 2 Bi at 2.11–2.44 Å
O ×2; neighbours 1 Sn at 2.10 Å, 1 Bi at 2.11 Å, 1 Mg at 2.13 Å
O ×2; neighbours 2 Mg at 2.01–2.06 Å, 2 Sn at 2.02–2.17 Å
O ×2; neighbours 2 Sn at 2.06 Å, 2 Mg at 2.08 Å
O ×2; neighbours 1 Sn at 2.10 Å, 1 Bi at 2.12 Å, 1 Mg at 2.13 Å
O ×2; neighbours 2 Sn at 2.12–2.74 Å, 2 Bi at 2.21 Å
Volume 99.2 Å³ per formula unit, formation energy -1.798 eV/atom

---

### KMg14LaO16
Space group Pmmm (No. 47), 32 atoms in the conventional cell
Cell: a = 4.424 Å, b = 8.622 Å, c = 8.866 Å
K ×1; neighbours 6 O at 2.21–2.39 Å
La ×1; neighbours 6 O at 2.20–2.35 Å
Mg ×1; neighbours 6 O at 1.92–2.22 Å
Mg ×1; neighbours 6 O at 1.96–2.21 Å
Mg ×2; neighbours 6 O at 2.03–2.40 Å
Mg ×2; neighbours 6 O at 2.15–2.26 Å
Mg ×2; neighbours 6 O at 2.11–2.22 Å
Mg ×2; neighbours 6 O at 2.00–2.31 Å
Mg ×4; neighbours 6 O at 2.07–2.33 Å
O ×2; neighbours 5 Mg at 1.92–2.22 Å, 1 K at 2.39 Å
O ×2; neighbours 5 Mg at 1.96–2.33 Å, 1 La at 2.35 Å
O ×4; neighbours 6 Mg at 2.15–2.22 Å
O ×1; neighbours 4 Mg at 2.03–2.20 Å, 2 K at 2.21 Å
O ×1; neighbours 2 La at 2.21 Å, 4 Mg at 2.31–2.40 Å
O ×1; neighbours 6 Mg at 2.11–2.21 Å
O ×1; neighbours 6 Mg at 2.00–2.26 Å
O ×2; neighbours 1 La at 2.20 Å, 4 Mg at 2.22–2.25 Å, 1 K at 2.23 Å
O ×2; neighbours 6 Mg at 2.07–2.22 Å
Volume 338.2 Å³ per formula unit, formation energy -2.842 eV/atom

---

### KBaHSiO4
Space group P2_1 (No. 4), 16 atoms in the conventional cell
Cell: a = 5.780 Å, b = 8.027 Å, c = 5.931 Å, β = 118.76 °
K ×2; neighbours 9 O at 2.62–3.47 Å
Ba ×2; neighbours 6 O at 2.63–2.80 Å
Si ×2; neighbours 4 O at 1.61–1.71 Å
H ×2; neighbours 1 O at 0.99 Å
O ×2; neighbours 1 Si at 1.61 Å, 2 Ba at 2.67–2.72 Å, 2 K at 2.91–3.07 Å
O ×2; neighbours 1 Si at 1.62 Å, 2 K at 2.62–3.16 Å, 2 Ba at 2.63 Å
O ×2; neighbours 1 Si at 1.63 Å, 1 Ba at 2.63 Å, 2 K at 2.72–3.03 Å
O ×2; neighbours 1 H at 0.99 Å, 1 Si at 1.71 Å, 1 Ba at 2.80 Å, 3 K at 2.83–3.47 Å
Volume 120.6 Å³ per formula unit, formation energy -2.678 eV/atom

---

### SrAl2C2O11
Space group Pnma (No. 62), 64 atoms in the conventional cell
Cell: a = 15.662 Å, b = 6.168 Å, c = 9.221 Å
Sr ×4; neighbours 10 O at 2.45–3.21 Å
Al ×8; neighbours 6 O at 1.75–2.05 Å
C ×4; neighbours 3 O at 1.23–1.32 Å
C ×4; neighbours 3 O at 1.24–1.30 Å
O ×4; neighbours 1 C at 1.24 Å, 3 Sr at 2.45–3.21 Å
O ×8; neighbours 1 C at 1.30 Å, 1 Al at 1.88 Å, 1 Sr at 2.65 Å
O ×4; neighbours 1 O at 1.37 Å, 2 Al at 2.05 Å
O ×4; neighbours 2 Al at 1.75 Å, 1 Sr at 2.48 Å
O ×4
O ×4; neighbours 2 Al at 1.91 Å
O ×4; neighbours 1 O at 1.37 Å, 2 Al at 1.95 Å, 1 Sr at 3.00 Å
O ×4; neighbours 1 C at 1.23 Å, 1 Sr at 2.47 Å
O ×8; neighbours 1 C at 1.32 Å, 1 Al at 1.82 Å, 1 Sr at 2.80 Å
Volume 222.7 Å³ per formula unit, formation energy -1.691 eV/atom

---

### PbHAsO4
Space group Pc (No. 7), 14 atoms in the conventional cell
Cell: a = 4.844 Å, b = 6.798 Å, c = 5.814 Å, β = 95.29 °
As ×2; neighbours 4 O at 1.67–1.73 Å
H ×2; neighbours 1 O at 1.01 Å
Pb ×2; neighbours 6 O at 2.32–2.95 Å
O ×2; neighbours 1 H at 1.01 Å, 1 As at 1.73 Å, 1 Pb at 2.95 Å
O ×2; neighbours 1 As at 1.67 Å, 1 Pb at 2.60 Å
O ×2; neighbours 1 As at 1.68 Å, 2 Pb at 2.42 Å
O ×2; neighbours 1 As at 1.68 Å, 2 Pb at 2.32–2.56 Å
Volume 95.3 Å³ per formula unit, formation energy -1.402 eV/atom

---

# Crystal structures (±6 kJ/mol per atom)

### Li2VF5
Space group Pc (No. 7), 32 atoms in the conventional cell
Cell: a = 7.173 Å, b = 6.825 Å, c = 7.691 Å, β = 90.67 °
Li ×2 at 0.7504 0.5183 0.0064
Li ×2 at 0.5369 0.2660 0.1890
Li ×2 at 0.2621 0.9947 0.4680
Li ×2 at 0.9999 0.8097 0.1959
V ×2 at 0.7411 0.0081 0.4016
V ×2 at 0.2544 0.5191 0.1050
F ×2 at 0.9859 0.5479 0.1158
F ×2 at 0.7602 0.9144 0.1528
F ×2 at 0.7582 0.2784 0.3403
F ×2 at 0.6977 0.7507 0.4767
F ×2 at 0.5195 0.5346 0.1255
F ×2 at 0.4838 0.0567 0.3627
F ×2 at 0.2919 0.2435 0.0792
F ×2 at 0.2408 0.8022 0.1328
F ×2 at 0.2515 0.4587 0.3544
F ×2 at 0.0051 0.9704 0.3999
Volume 94.1 Å³ per formula unit, formation energy −2425 kJ/mol

### CoLa2SiO2
Space group P4mm (No. 99), 6 atoms in the conventional cell
Cell: a = 3.951 Å, c = 6.769 Å
La ×1 at 0.0000 0.0000 0.7427
La ×1 at 0.0000 0.0000 0.2683
Co ×1 at 0.5000 0.5000 0.4176
Si ×1 at 0.5000 0.5000 0.0402
O ×2 at 0.5000 0.0000 0.5157
Volume 105.6 Å³ per formula unit, formation energy −1012 kJ/mol

### Cu2GeS3
Space group Fdd2 (No. 43), 96 atoms in the conventional cell
Cell: a = 7.475 Å, b = 22.504 Å, c = 10.405 Å
Cu ×16 at 0.9922 0.6706 0.5848
Cu ×8 at 0.5000 0.5000 0.5798
Cu ×8 at 0.5000 0.5000 0.0859
Ge ×16 at 0.4825 0.3329 0.5835
S ×16 at 0.4940 0.4160 0.7129
S ×16 at 0.4965 0.7453 0.7065
S ×16 at 0.4962 0.5852 0.2043
Volume 109.4 Å³ per formula unit, formation energy −266 kJ/mol

### Pu2ReB6
Space group Pbam (No. 55), 36 atoms in the conventional cell
Cell: a = 9.241 Å, b = 11.409 Å, c = 3.657 Å
Pu ×4 at 0.8320 0.9095 0.5000
Pu ×4 at 0.4513 0.8849 0.5000
Re ×4 at 0.1432 0.8201 0.5000
B ×4 at 0.0521 0.9321 0.0000
B ×4 at 0.2448 0.9221 0.0000
B ×4 at 0.2992 0.7712 0.0000
B ×4 at 0.1405 0.6877 0.0000
B ×4 at 0.4865 0.7165 0.0000
B ×4 at 0.1337 0.5370 0.0000
Volume 96.4 Å³ per formula unit, formation energy −522 kJ/mol

### Mg6SnC
Space group Amm2 (No. 38), 16 atoms in the conventional cell
Cell: a = 3.554 Å, b = 8.712 Å, c = 10.100 Å
Mg ×4 at 0.5000 0.7588 0.1481
Mg ×4 at 0.0000 0.6635 0.8835
Mg ×2 at 0.0000 0.5000 0.1560
Mg ×2 at 0.0000 0.5000 0.6282
Sn ×2 at 0.5000 0.5000 0.3871
C ×2 at 0.5000 0.5000 0.7680
Volume 156.3 Å³ per formula unit, formation energy 168 kJ/mol

### Li6Fe7O15
Space group P1 (No. 1), 28 atoms in the conventional cell
Cell: a = 3.848 Å, b = 7.794 Å, c = 8.887 Å, α = 101.90 °, β = 90.02 °, γ = 104.27 °
Li ×1 at 0.6083 0.2183 0.8599
Li ×1 at 0.9970 0.9892 0.0061
Li ×1 at 0.0010 0.0045 0.6640
Li ×1 at 0.8029 0.6083 0.6026
Li ×1 at 0.2019 0.4051 0.4062
Li ×1 at 0.8037 0.6057 0.2691
Fe ×1 at 0.2111 0.4242 0.7440
Fe ×1 at 0.4081 0.8193 0.8008
Fe ×1 at 0.5980 0.1973 0.5250
Fe ×1 at 0.4010 0.8083 0.4573
Fe ×1 at 0.5969 0.1977 0.2051
Fe ×1 at 0.4316 0.8058 0.1345
Fe ×1 at 0.2046 0.4141 0.0640
O ×1 at 0.1246 0.2510 0.8594
O ×1 at 0.2987 0.6013 0.9220
O ×1 at 0.9153 0.8322 0.8000
O ×1 at 0.6976 0.3969 0.7186
O ×1 at 0.1168 0.2349 0.5636
O ×1 at 0.3018 0.6057 0.6255
O ×1 at 0.4967 0.9958 0.6515
O ×1 at 0.6859 0.3731 0.3954
O ×1 at 0.8888 0.7809 0.4676
O ×1 at 0.4994 0.0020 0.3350
O ×1 at 0.3102 0.6201 0.2516
O ×1 at 0.1070 0.2169 0.1800
O ×1 at 0.6920 0.3874 0.0771
O ×1 at 0.8960 0.8001 0.1309
O ×1 at 0.4936 0.9848 0.0112
Volume 252.4 Å³ per formula unit, formation energy −4681 kJ/mol

### Gd2Zr2O7
Space group Pmn2_1 (No. 31), 44 atoms in the conventional cell
Cell: a = 7.423 Å, b = 7.450 Å, c = 10.363 Å
Gd ×2 at 0.0000 0.0528 0.5287
Gd ×4 at 0.2523 0.7786 0.7484
Gd ×2 at 0.0000 0.5442 0.0215
Zr ×4 at 0.2524 0.2477 0.7597
Zr ×2 at 0.5000 0.9711 0.4820
Zr ×2 at 0.5000 0.4869 0.9782
O ×4 at 0.3049 0.0361 0.6261
O ×4 at 0.7780 0.9662 0.3901
O ×4 at 0.6831 0.6093 0.1008
O ×2 at 0.5000 0.2509 0.0970
O ×2 at 0.5000 0.8645 0.2723
O ×2 at 0.5000 0.7272 0.8715
O ×2 at 0.5000 0.2173 0.3861
O ×4 at 0.2304 0.4554 0.8874
O ×2 at 0.0000 0.6425 0.2422
O ×2 at 0.5000 0.7357 0.5948
Volume 143.3 Å³ per formula unit, formation energy −3995 kJ/mol

### Na3GdC3O9
Space group Ama2 (No. 40), 64 atoms in the conventional cell
Cell: a = 9.864 Å, b = 10.907 Å, c = 7.070 Å
Na ×4 at 0.2500 0.9815 0.6251
Na ×4 at 0.5000 0.0000 0.9423
Na ×4 at 0.2500 0.7041 0.5121
Gd ×4 at 0.2500 0.2720 0.5135
C ×4 at 0.2500 0.9879 0.2405
C ×8 at 0.5010 0.7948 0.6866
O ×4 at 0.2500 0.8827 0.3205
O ×8 at 0.3861 0.8339 0.7457
O ×8 at 0.3904 0.1411 0.7126
O ×4 at 0.2500 0.0874 0.3349
O ×8 at 0.4885 0.3061 0.5970
O ×4 at 0.2500 0.9903 0.0560
Volume 190.2 Å³ per formula unit, formation energy −3438 kJ/mol